## Lowest-energy products of mixtures of solids, 0 K (computed, from a machine-learned potential)

TcF4 + PrF3: no products of lower energy found

10 Cr2S3 + 12 Np = 11 Cr + 3 Cr3S4 + 6 Np2S3
Formation energies (kcal/mol): Cr2S3 −105.8; Np 0.0; Cr 0.0; Cr3S4 −144.3; Np2S3 −236.2.
ΔE = 11×(0.0) + 3×(−144.3) + 6×(−236.2) − 10×(−105.8) − 12×(0.0) ≈ −792 ± 80 kcal/mol

IrO2 + 2 Zn = Ir + 2 ZnO
Formation energies (kcal/mol): IrO2 −59.7; Zn 0.0; Ir 0.0; ZnO −84.2.
ΔE = 1×(0.0) + 2×(−84.2) − 1×(−59.7) − 2×(0.0) ≈ −109 ± 2 kcal/mol

* * *

H2S + Ho2S3: no products of lower energy found

EuI2 + GeI2: no products of lower energy found

OsTe2 + 10 Tl2Te ⟶ Os + 4 Tl5Te3
Formation energies (eV): OsTe2 -0.513; Tl2Te -0.757; Os 0.000; Tl5Te3 -2.086.
ΔE = 1×(0.000) + 4×(-2.086) − 1×(-0.513) − 10×(-0.757) ≈ -0.26 ± 1.3 eV

ThF4 + AsF5: no products of lower energy found

MoCl4 + RuCl3: no products of lower energy found

6 PCl3 + 11 Co ⟶ 9 CoCl2 + 2 CoP3
Formation energies (eV): PCl3 -3.309; Co 0.000; CoCl2 -3.254; CoP3 -2.100.
ΔE = 9×(-3.254) + 2×(-2.100) − 6×(-3.309) − 11×(0.000) ≈ -13.63 ± 0.7 eV

NdBr3 + Rh: no products of lower energy found

4 GeI2 + 5 Nb ⟶ 2 NbGe2 + Nb3I8
Formation energies (eV): GeI2 -0.926; Nb 0.000; NbGe2 -1.251; Nb3I8 -7.106.
ΔE = 2×(-1.251) + 1×(-7.106) − 4×(-0.926) − 5×(0.000) ≈ -5.90 ± 0.3 eV

Sm2Se3 + Ho ⟶ HoSe + 2 SmSe
Formation energies (eV): Sm2Se3 -10.881; Ho 0.000; HoSe -4.046; SmSe -4.517.
ΔE = 1×(-4.046) + 2×(-4.517) − 1×(-10.881) − 1×(0.000) ≈ -2.20 ± 0.2 eV

Cr2Te3 + 2 Er ⟶ 2 Cr + Er2Te3
Formation energies (eV): Cr2Te3 -1.77; Er 0.00; Cr 0.00; Er2Te3 -8.26.
ΔE = 2×(0.00) + 1×(-8.26) − 1×(-1.77) − 2×(0.00) = -6.49 ± 0.3 eV

* * *

Tl2O3 + SiO2: no products of lower energy found

CeCl3 + CdCl2: no products of lower energy found

* * *

2 CeTe2 + Cd ⟶ CdTe + Ce2Te3
Formation energies (kJ/mol): CeTe2 -449; Cd 0; CdTe -103; Ce2Te3 -852.
ΔE = 1×(-103) + 1×(-852) − 2×(-449) − 1×(0) = -57 ± 30 kJ/mol

WTe2 + GeTe: no products of lower energy found

ReSe2 + GeSe2: no products of lower energy found

RbI + NiI2: no products of lower energy found

BeO + V2O5: no products of lower energy found

NbCl5 + Os: no products of lower energy found

3 VF5 + 2 Ru ⟶ 2 RuF3 + 3 VF3
Formation energies (kJ/mol): VF5 -1508; Ru 0; RuF3 -636; VF3 -1222.
ΔE = 2×(-636) + 3×(-1222) − 3×(-1508) − 2×(0) = -414 ± 40 kJ/mol

Ce2S3 + Cs ⟶ CeS + CsCeS2
Formation energies (kJ/mol): Ce2S3 -1189; Cs 0; CeS -459; CsCeS2 -830.
ΔE = 1×(-459) + 1×(-830) − 1×(-1189) − 1×(0) = -100 ± 20 kJ/mol

HfF4 + Cd: no products of lower energy found

2 CsF + Ca ⟶ 2 Cs + CaF2
Formation energies (kJ/mol): CsF -555.3; Ca 0.0; Cs 0.0; CaF2 -1232.7.
ΔE = 2×(0.0) + 1×(-1232.7) − 2×(-555.3) − 1×(0.0) ≈ -122 ± 10 kJ/mol

* * *

2 SrF2 + RhF3 ⟶ Sr2RhF7   -23 ± 7 kJ/mol
HfCl4 + CuCl2: no products of lower energy found
ThF4 + Ta: no products of lower energy found
Lu2O3 + Sm2O3: no products of lower energy found

* * *

Y2S3 + HfS2 = Y2HfS5   -4 ± 4 kcal/mol
Sr3N2 + 2 Sc = 3 Sr + 2 ScN   -129 ± 14 kcal/mol